Relaxed crystal structure (calculated, ±0.7 kcal/mol per atom)

### LiV2O5
Space group Pnma (No. 62), 32 atoms in the conventional cell
Cell: a = 9.638 Å, b = 3.584 Å, c = 10.641 Å
Li ×4 at 0.1640 0.2500 0.2778
V ×4 at 0.3756 0.2500 0.0021
V ×4 at 0.0664 0.2500 0.8996
O ×4 at 0.2409 0.2500 0.8639
O ×4 at 0.4807 0.2500 0.7304
O ×4 at 0.2759 0.2500 0.1242
O ×4 at 0.5727 0.2500 0.0504
O ×4 at 0.4407 0.2500 0.4543
Volume 91.9 Å³ per formula unit, formation energy -456 kcal/mol